# Crystal structure (computed, machine-learned potential, ±5 kJ/mol per atom)

SmDyNi2
Space group Amm2 (No. 38), 8 atoms in the conventional cell
Cell: a = 4.205 Å, b = 3.715 Å, c = 10.320 Å
Sm ×2 at 0.0000 0.0000 0.8590
Dy ×2 at 0.5000 0.5000 0.6386
Ni ×2 at 0.5000 0.5000 0.9286
Ni ×2 at 0.0000 0.0000 0.5740
Volume 80.6 Å³ per formula unit, formation energy -152 kJ/mol